# Relaxed crystal structures (computed, machine-learned potential, ±5 kJ/mol per atom)

### TiMnGe2
Space group Pbam (No. 55), 48 atoms in the conventional cell
Cell: a = 8.939 Å, b = 9.836 Å, c = 7.893 Å
Ti ×8 at 0.8304 0.5471 0.7406; neighbours 8 Ge at 2.62–2.90 Å, 4 Mn at 2.96–3.03 Å, 4 Ti at 3.17–3.80 Å
Ti ×4 at 0.8358 0.8200 0.5000; neighbours 7 Ge at 2.68–2.80 Å, 6 Mn at 3.00–3.06 Å, 4 Ti at 3.29 Å
Mn ×8 at 0.5853 0.7501 0.7486; neighbours 6 Ge at 2.38–2.55 Å, 1 Mn at 2.58 Å, 5 Ti at 2.96–3.06 Å
Mn ×4 at 0.0000 0.0000 0.7437; neighbours 6 Ge at 2.46–2.54 Å, 2 Mn at 2.58 Å, 4 Ti at 2.99 Å
Ge ×8 at 0.8320 0.8175 0.8395; neighbours 3 Mn at 2.41–2.47 Å, 1 Ge at 2.53 Å, 3 Ti at 2.68–2.80 Å
Ge ×4 at 0.5407 0.8801 0.5000; neighbours 2 Mn at 2.38 Å, 2 Ge at 2.47–2.88 Å, 6 Ti at 2.69–2.77 Å
Ge ×4 at 0.5353 0.8778 0.0000; neighbours 2 Mn at 2.39 Å, 1 Ge at 2.49 Å, 4 Ti at 2.84–2.90 Å
Ge ×4 at 0.6373 0.6009 0.5000; neighbours 4 Mn at 2.49 Å, 5 Ti at 2.62–2.80 Å, 1 Ge at 2.88 Å
Ge ×4 at 0.6373 0.5942 0.0000; neighbours 4 Mn at 2.54 Å, 2 Ti at 2.72 Å
Volume 57.8 Å³ per formula unit, formation energy −170 kJ/mol

### TmMn6Ge6
Space group P6/mmm (No. 191), 13 atoms in the conventional cell
Cell: a = 5.165 Å, c = 8.116 Å
Tm ×1 at 0.0000 0.0000 0.0000; neighbours 8 Ge at 2.80–2.98 Å, 12 Mn at 3.29 Å
Mn ×6 at 0.0000 0.5000 0.7494; neighbours 6 Ge at 2.51–2.69 Å, 4 Mn at 2.58 Å, 2 Tm at 3.29 Å
Ge ×2 at 0.0000 0.0000 0.6556; neighbours 1 Ge at 2.53 Å, 6 Mn at 2.69 Å, 1 Tm at 2.80 Å
Ge ×2 at 0.3333 0.6667 0.5000; neighbours 6 Mn at 2.51 Å
Ge ×2 at 0.3333 0.6667 0.0000; neighbours 6 Mn at 2.52 Å, 3 Tm at 2.98 Å
Volume 187.5 Å³ per formula unit, formation energy −427 kJ/mol

---

# Relaxed crystal structure (±0.05 eV per atom)

### VMn2Ge
Space group Fm-3m (No. 225), 16 atoms in the conventional cell
Cell: a = 5.769 Å
Mn ×8; neighbours 4 Ge at 2.50 Å, 4 V at 2.50 Å, 6 Mn at 2.88 Å
V ×4; neighbours 8 Mn at 2.50 Å, 6 Ge at 2.88 Å
Ge ×4; neighbours 8 Mn at 2.50 Å, 6 V at 2.88 Å
Volume 48.0 Å³ per formula unit, formation energy -1.03 eV per formula unit